Crystal structures of Pb7Cl2O8 (computed, ±3 kcal/mol)

A) P2_1, 354.6 Å³ per formula unit, energy above the lowest 0.0 kcal/mol
   Pb: 4 to 5 O at 2.04–2.76 Å, 0 to 3 Cl at 2.47–3.51 Å
   Cl: 4 to 6 Pb at 2.47–3.51 Å
   O: 3 to 4 Pb at 2.04–2.76 Å
B) P2_1, 356.0 Å³ per formula unit, energy above the lowest 1.1 kcal/mol
   Pb: 4 to 5 O at 2.04–2.73 Å, 0 to 3 Cl at 2.47–3.53 Å
   Cl: 4 to 6 Pb at 2.47–3.53 Å
   O: 3 to 4 Pb at 2.04–2.73 Å


Crystal structures of Pb7NdF17 (±16 kJ/mol)

A) Cm, 401.0 Å³ per formula unit, relative energy 0.0 kJ/mol; a = 7.129 Å, b = 4.114 Å, c = 27.451 Å, β = 95.0 °
   Nd: 11 F at 2.37–2.68 Å
   Pb: 7 to 8 F at 2.34–2.66 Å
   F: 0 to 4 Pb at 2.34–2.66 Å, 0 to 3 Nd at 2.37–2.68 Å

B) R3m, 401.0 Å³ per formula unit, relative energy 0.0 kJ/mol; a = 4.115 Å, c = 82.067 Å
   Nd: 11 F at 2.38–2.67 Å
   Pb: 7 to 8 F at 2.34–2.66 Å
   F: 0 to 4 Pb at 2.34–2.66 Å, 0 to 3 Nd at 2.38–2.67 Å


Crystal structures of Pb8Re8O27 (±7 meV/atom)

1) P-4m2, 563.7 Å³ per formula unit, relative energy 0 meV/atom; a = 7.335 Å, c = 10.478 Å
   Re: 6 O at 1.89–2.02 Å
   Pb: 7 to 8 O at 2.13–2.92 Å
   O: 0 to 2 Re at 1.89–2.02 Å, 2 to 4 Pb at 2.13–2.92 Å
2) P1, 566.3 Å³ per formula unit, relative energy 22 meV/atom; a = 7.352 Å, b = 7.359 Å, c = 48.424 Å, α = 85.8 °, β = 85.7 °, γ = 60.2 °
   Re: 6 O at 1.88–2.05 Å
   Pb: 7 to 8 O at 2.03–3.04 Å
   O: 0 to 2 Re at 1.88–2.05 Å, 2 to 4 Pb at 2.03–3.04 Å